Crystal structures (computed, ±0.05 eV per atom)

CuZrF6
Space group P-1 (No. 2), 8 atoms in the conventional cell
Cell: a = 5.239 Å, b = 5.312 Å, c = 5.509 Å, α = 62.07 °, β = 89.85 °, γ = 61.82 °
Zr ×1; neighbours 6 F at 1.98–2.02 Å
Cu ×1; neighbours 6 F at 1.93–2.18 Å
F ×2; neighbours 1 Zr at 1.98 Å, 1 Cu at 2.18 Å
F ×2; neighbours 1 Cu at 1.93 Å, 1 Zr at 2.02 Å
F ×2; neighbours 1 Cu at 1.93 Å, 1 Zr at 2.02 Å
Volume 114.6 Å³ per formula unit, formation energy -25.21 eV per formula unit

---

RbW3O9
Space group P6_3/mmc (No. 194), 26 atoms in the conventional cell
Cell: a = 7.357 Å, c = 7.580 Å
Rb ×2; neighbours 18 O at 3.23–3.68 Å
W ×6; neighbours 6 O at 1.90 Å
O ×12; neighbours 2 W at 1.91 Å, 2 Rb at 3.23–3.34 Å
O ×6; neighbours 2 W at 1.90 Å, 2 Rb at 3.68 Å
Volume 177.6 Å³ per formula unit, formation energy -29.51 eV per formula unit

---

Pb3N2
Space group Pnma (No. 62), 20 atoms in the conventional cell
Cell: a = 10.269 Å, b = 3.464 Å, c = 12.212 Å
Pb ×4; neighbours 3 N at 2.34–2.38 Å
Pb ×4; neighbours 3 N at 2.28–2.30 Å
Pb ×4; neighbours 3 N at 2.18–2.47 Å
N ×4; neighbours 4 Pb at 2.18–2.30 Å
N ×4; neighbours 5 Pb at 2.34–2.47 Å
Volume 108.6 Å³ per formula unit, formation energy 3.10 eV per formula unit

---

Sr2ScFeAsO3
Space group P4/nmm (No. 129), 16 atoms in the conventional cell
Cell: a = 4.033 Å, c = 15.757 Å
Sr ×2; neighbours 4 O at 2.54 Å, 4 As at 3.28 Å
Sr ×2; neighbours 9 O at 2.40–2.87 Å
Sc ×2; neighbours 5 O at 1.98–2.04 Å, 1 As at 3.48 Å
Fe ×2; neighbours 4 As at 2.44 Å, 4 Fe at 2.85 Å
As ×2; neighbours 4 Fe at 2.44 Å, 4 Sr at 3.28 Å, 1 Sc at 3.48 Å
O ×4; neighbours 2 Sc at 2.04 Å, 4 Sr at 2.54–2.85 Å
O ×2; neighbours 1 Sc at 1.98 Å, 5 Sr at 2.40–2.87 Å
Volume 128.1 Å³ per formula unit, formation energy -20.94 eV per formula unit

---

Rb2NaPrI6
Space group Fm-3m (No. 225), 40 atoms in the conventional cell
Cell: a = 12.191 Å
Rb ×8; neighbours 12 I at 4.31 Å
Na ×4; neighbours 6 I at 3.04 Å
Pr ×4; neighbours 6 I at 3.06 Å
I ×24; neighbours 1 Na at 3.04 Å, 1 Pr at 3.06 Å, 4 Rb at 4.31 Å
Volume 452.9 Å³ per formula unit, formation energy -16.00 eV per formula unit

---

CsAuC2
Space group P4/mmm (No. 123), 4 atoms in the conventional cell
Cell: a = 4.695 Å, c = 5.207 Å
Cs ×1; neighbours 8 C at 3.38 Å, 8 Au at 4.22 Å, 6 Cs at 4.70–5.21 Å
Au ×1; neighbours 2 C at 1.98 Å, 8 Cs at 4.22 Å
C ×2; neighbours 1 C at 1.24 Å, 1 Au at 1.98 Å, 4 Cs at 3.38 Å
Volume 114.8 Å³ per formula unit, formation energy 0.75 eV per formula unit